Crystal structures (calculated, ±0.05 eV/atom)

### MgCo5MnO12
Space group Cm (No. 8), 38 atoms in the conventional cell
Cell: a = 4.839 Å, b = 8.382 Å, c = 9.356 Å, β = 99.84 °
Mg ×2 at 0.9144 0.0000 0.7451; neighbours 6 O at 2.09–2.12 Å
Mn ×2 at 0.0094 0.0000 0.0323; neighbours 6 O at 1.85–1.94 Å
Co ×4 at 0.9956 0.8323 0.4836; neighbours 6 O at 1.84–1.94 Å
Co ×4 at 0.5015 0.8333 0.0083; neighbours 6 O at 1.86–1.91 Å
Co ×2 at 0.9930 0.5000 0.4836; neighbours 6 O at 1.84–1.94 Å
O ×4 at 0.1257 0.8414 0.9044; neighbours 2 Co at 1.91 Å, 1 Mn at 1.94 Å, 1 Mg at 2.12 Å
O ×4 at 0.8626 0.8256 0.1156; neighbours 1 Mn at 1.85 Å, 2 Co at 1.86 Å
O ×4 at 0.2029 0.6617 0.5942; neighbours 3 Co at 1.89–1.94 Å, 1 Mg at 2.09 Å
O ×4 at 0.7957 0.6665 0.3863; neighbours 3 Co at 1.84 Å
O ×2 at 0.7960 0.0000 0.3853; neighbours 3 Co at 1.86 Å
O ×2 at 0.6499 0.0000 0.9044; neighbours 2 Co at 1.91 Å, 1 Mn at 1.94 Å, 1 Mg at 2.12 Å
O ×2 at 0.8857 0.5000 0.1157; neighbours 1 Mn at 1.85 Å, 2 Co at 1.86 Å
O ×2 at 0.1879 0.0000 0.5940; neighbours 3 Co at 1.89–1.94 Å, 1 Mg at 2.09 Å
Volume 186.9 Å³ per formula unit, formation energy -1.378 eV/atom

### Na14Zn4Ti4Si7S5O48
Space group P1 (No. 1), 246 atoms in the conventional cell
Cell: a = 8.916 Å, b = 15.364 Å, c = 21.501 Å, α = 90.82 °, β = 90.07 °, γ = 90.27 °
Na: neighbours 6 to 9 O at 2.27–3.05 Å
Ti: neighbours 6 O at 1.75–2.41 Å
Zn: neighbours 3 to 6 O at 1.89–2.34 Å
Si: neighbours 4 O at 1.58–1.71 Å
S: neighbours 4 O at 1.45–1.52 Å
O: neighbours 0 to 1 Si at 1.58–1.71 Å, 0 to 1 Zn at 1.89–2.34 Å, 0 to 4 Na at 2.27–3.05 Å, 0 to 1 S at 1.45–1.52 Å, 0 to 1 Ti at 1.75–2.41 Å
Volume 981.6 Å³ per formula unit, formation energy -2.443 eV/atom

### Li3Cr2TiO6
Space group P-1 (No. 2), 24 atoms in the conventional cell
Cell: a = 5.797 Å, b = 6.531 Å, c = 6.552 Å, α = 71.90 °, β = 63.74 °, γ = 77.18 °
Li ×1 at 0.5000 0.0000 0.0000; neighbours 6 O at 2.07–2.14 Å
Li ×1 at 0.0000 0.0000 0.0000; neighbours 6 O at 2.07–2.14 Å
Li ×2 at 0.1695 0.6639 0.3290; neighbours 6 O at 2.10–2.16 Å
Li ×2 at 0.6710 0.6599 0.3281; neighbours 6 O at 2.07–2.16 Å
Ti ×2 at 0.7425 0.9998 0.5000; neighbours 6 O at 2.01–2.05 Å, 1 Ti at 2.81 Å
Cr ×2 at 0.9157 0.6682 0.8347; neighbours 6 O at 1.99–2.01 Å
Cr ×2 at 0.4149 0.6670 0.8365; neighbours 6 O at 1.98–2.01 Å
O ×2 at 0.7816 0.6755 0.5971; neighbours 1 Ti at 2.01 Å, 2 Cr at 2.01 Å, 3 Li at 2.10–2.16 Å
O ×2 at 0.2835 0.6757 0.5971; neighbours 1 Ti at 2.01 Å, 2 Cr at 2.01 Å, 3 Li at 2.07–2.16 Å
O ×2 at 0.4484 0.3459 0.9294; neighbours 3 Cr at 1.98 Å, 3 Li at 2.10–2.14 Å
O ×2 at 0.9492 0.3462 0.9292; neighbours 3 Cr at 1.99 Å, 3 Li at 2.10–2.14 Å
O ×2 at 0.1184 0.0091 0.2586; neighbours 1 Cr at 1.99 Å, 2 Ti at 2.05 Å, 3 Li at 2.11–2.14 Å
O ×2 at 0.6236 0.0085 0.2486; neighbours 1 Cr at 2.00 Å, 2 Ti at 2.03 Å, 3 Li at 2.07–2.15 Å
Volume 105.2 Å³ per formula unit, formation energy -2.555 eV/atom

### Tm2MnC4
Space group Ibam (No. 72), 28 atoms in the conventional cell
Cell: a = 7.561 Å, b = 9.258 Å, c = 4.955 Å
Tm ×8 at 0.6532 0.6461 0.5000; neighbours 9 C at 2.33–2.86 Å, 4 Mn at 3.20–3.69 Å, 9 Tm at 3.39–4.24 Å
Mn ×4 at 0.5000 0.0000 0.2500; neighbours 4 C at 1.96 Å, 2 Mn at 2.48 Å, 8 Tm at 3.20–3.69 Å
C ×8 at 0.1759 0.4197 0.0000; neighbours 1 C at 1.37 Å, 2 Mn at 1.96 Å, 4 Tm at 2.46–2.86 Å
C ×8 at 0.3464 0.3704 0.0000; neighbours 1 C at 1.37 Å, 5 Tm at 2.33–2.55 Å
Volume 86.7 Å³ per formula unit, formation energy -0.359 eV/atom